Crystal structures (calculated, ±0.7 kcal/mol per atom)

### CaMnO3
Space group P6_3/mmc (No. 194), 20 atoms in the conventional cell
Cell: a = 5.292 Å, c = 8.973 Å
Ca ×2 at 0.0000 0.0000 0.0000; neighbours 12 O at 2.65–2.76 Å
Ca ×2 at 0.6667 0.3333 0.7500; neighbours 12 O at 2.65–2.71 Å
Mn ×4 at 0.6667 0.3333 0.3854; neighbours 6 O at 1.84–1.89 Å, 1 Mn at 2.43 Å
O ×6 at 0.5000 0.0000 0.0000; neighbours 2 Mn at 1.84 Å, 4 Ca at 2.65–2.71 Å
O ×6 at 0.1753 0.3507 0.7500; neighbours 2 Mn at 1.89 Å, 4 Ca at 2.65–2.76 Å
Volume 54.4 Å³ per formula unit, formation energy -285 kcal/mol

### Na7Fe4P9O32
Space group P2_1 (No. 4), 104 atoms in the conventional cell
Cell: a = 6.375 Å, b = 13.971 Å, c = 13.974 Å, β = 90.44 °
Na ×2 at 0.1311 0.7447 0.8450; neighbours 8 O at 2.30–3.03 Å
Na ×2 at 0.1363 0.2562 0.6561; neighbours 8 O at 2.30–3.03 Å
Na ×2 at 0.3642 0.9057 0.4939; neighbours 7 O at 2.30–2.92 Å
Na ×2 at 0.6314 0.5948 0.9948; neighbours 8 O at 2.31–3.00 Å
Na ×2 at 0.2499 0.9985 0.7512; neighbours 5 O at 2.54–3.04 Å
Na ×2 at 0.9088 0.5238 0.7278; neighbours 6 O at 2.29–2.78 Å
Na ×2 at 0.4094 0.4792 0.7725; neighbours 6 O at 2.28–2.80 Å
Fe ×2 at 0.8722 0.8061 0.6317; neighbours 6 O at 1.99–2.04 Å
Fe ×2 at 0.8786 0.1933 0.8691; neighbours 6 O at 1.99–2.02 Å
Fe ×2 at 0.6245 0.1192 0.5566; neighbours 6 O at 1.99–2.01 Å
Fe ×2 at 0.3752 0.3818 0.0563; neighbours 6 O at 1.98–2.03 Å
P ×2 at 0.6366 0.6986 0.8095; neighbours 4 O at 1.49–1.61 Å
P ×2 at 0.6480 0.3013 0.6910; neighbours 4 O at 1.49–1.62 Å
P ×2 at 0.8514 0.9406 0.4494; neighbours 4 O at 1.49–1.62 Å
P ×2 at 0.1357 0.5591 0.9481; neighbours 4 O at 1.49–1.61 Å
P ×2 at 0.3869 0.7507 0.6390; neighbours 4 O at 1.50–1.60 Å
P ×2 at 0.3938 0.2499 0.8604; neighbours 4 O at 1.51–1.60 Å
P ×2 at 0.1083 0.1102 0.5005; neighbours 4 O at 1.51–1.60 Å
P ×2 at 0.8889 0.3889 0.0006; neighbours 4 O at 1.50–1.60 Å
P ×2 at 0.7501 0.0001 0.7508; neighbours 4 O at 1.54 Å
O ×2 at 0.3728 0.6603 0.5815; neighbours 1 P at 1.50 Å, 1 Fe at 2.01 Å
O ×2 at 0.3778 0.3413 0.9168; neighbours 1 P at 1.51 Å, 1 Fe at 2.03 Å, 1 Na at 2.80 Å
O ×2 at 0.1226 0.1657 0.4083; neighbours 1 P at 1.51 Å, 1 Fe at 2.04 Å, 1 Na at 2.75 Å
O ×2 at 0.8728 0.3307 0.9107; neighbours 1 P at 1.50 Å, 1 Fe at 2.01 Å
O ×2 at 0.1861 0.8086 0.6452; neighbours 1 P at 1.52 Å, 1 Fe at 2.01 Å, 2 Na at 2.76–2.96 Å
O ×2 at 0.1923 0.1928 0.8521; neighbours 1 P at 1.52 Å, 1 Fe at 2.02 Å, 2 Na at 2.77–2.90 Å
O ×2 at 0.3109 0.1033 0.5575; neighbours 1 P at 1.52 Å, 1 Fe at 2.01 Å, 2 Na at 2.78–2.92 Å
O ×2 at 0.6893 0.3961 0.0587; neighbours 1 P at 1.52 Å, 1 Fe at 2.01 Å, 3 Na at 2.75–3.04 Å
O ×2 at 0.4272 0.7204 0.7481; neighbours 2 P at 1.60 Å, 1 Na at 2.36 Å
O ×2 at 0.4374 0.2829 0.7525; neighbours 2 P at 1.60–1.62 Å, 2 Na at 2.37–2.76 Å
O ×2 at 0.0638 0.0016 0.4692; neighbours 2 P at 1.60–1.62 Å, 2 Na at 2.36–2.78 Å
O ×2 at 0.9279 0.4973 0.9689; neighbours 2 P at 1.60 Å, 1 Na at 2.36 Å
O ×2 at 0.5885 0.7449 0.9057; neighbours 1 P at 1.52 Å, 1 Fe at 2.00 Å, 2 Na at 2.45–3.03 Å
O ×2 at 0.5912 0.2562 0.5949; neighbours 1 P at 1.52 Å, 1 Fe at 2.00 Å, 2 Na at 2.45–3.03 Å
O ×2 at 0.9038 0.8440 0.4944; neighbours 1 P at 1.52 Å, 1 Fe at 2.00 Å, 1 Na at 2.45 Å
O ×2 at 0.0836 0.6550 0.9943; neighbours 1 P at 1.52 Å, 1 Fe at 2.00 Å, 2 Na at 2.45–3.00 Å
O ×2 at 0.5644 0.8167 0.6106; neighbours 1 P at 1.52 Å, 1 Fe at 1.99 Å, 1 Na at 2.41 Å
O ×2 at 0.5694 0.1832 0.8903; neighbours 1 P at 1.51 Å, 1 Fe at 2.00 Å, 1 Na at 2.40 Å
O ×2 at 0.9339 0.1404 0.5667; neighbours 1 P at 1.51 Å, 1 Fe at 2.00 Å, 1 Na at 2.41 Å
O ×2 at 0.0677 0.3605 0.0668; neighbours 1 P at 1.52 Å, 1 Fe at 1.99 Å, 1 Na at 2.40 Å
O ×2 at 0.6544 0.5924 0.8198; neighbours 1 P at 1.49 Å, 3 Na at 2.29–2.45 Å
O ×2 at 0.6713 0.4072 0.6817; neighbours 1 P at 1.49 Å, 3 Na at 2.31–2.46 Å
O ×2 at 0.8292 0.9320 0.3434; neighbours 1 P at 1.49 Å, 3 Na at 2.31–2.47 Å
O ×2 at 0.1542 0.5698 0.8421; neighbours 1 P at 1.49 Å, 3 Na at 2.28–2.45 Å
O ×2 at 0.8204 0.7454 0.7597; neighbours 1 P at 1.52 Å, 1 Fe at 2.01 Å, 1 Na at 2.30 Å
O ×2 at 0.8279 0.2503 0.7401; neighbours 1 P at 1.51 Å, 1 Fe at 1.99 Å, 1 Na at 2.30 Å
O ×2 at 0.6728 0.9902 0.4998; neighbours 1 P at 1.51 Å, 1 Fe at 1.99 Å, 1 Na at 2.30 Å
O ×2 at 0.3208 0.5099 0.9957; neighbours 1 P at 1.52 Å, 1 Fe at 2.01 Å, 1 Na at 2.31 Å
O ×2 at 0.8944 0.9346 0.6917; neighbours 1 P at 1.54 Å, 1 Fe at 1.99 Å, 1 Na at 2.57 Å
O ×2 at 0.8981 0.0636 0.8111; neighbours 1 P at 1.54 Å, 1 Fe at 1.99 Å, 1 Na at 2.57 Å
O ×2 at 0.6052 0.0605 0.6861; neighbours 1 P at 1.54 Å, 1 Fe at 1.99 Å, 1 Na at 2.60 Å
O ×2 at 0.3974 0.4411 0.1850; neighbours 1 P at 1.54 Å, 1 Fe at 1.98 Å, 1 Na at 2.54 Å
Volume 622.3 Å³ per formula unit, formation energy -2903 kcal/mol

### CdIn2Se4
Space group P-42m (No. 111), 7 atoms in the conventional cell
Cell: a = 5.753 Å, c = 5.905 Å
Cd ×1 at 0.5000 0.5000 0.0000; neighbours 4 Se at 2.63 Å
In ×2 at 0.0000 0.5000 0.5000; neighbours 4 Se at 2.59 Å
Se ×4 at 0.2242 0.7758 0.7686; neighbours 2 In at 2.59 Å, 1 Cd at 2.63 Å
Volume 195.4 Å³ per formula unit, formation energy -115 kcal/mol